CaMg14Ti polymorphs (calculated, machine-learned potential, ±10 kJ/mol)

1) Amm2, 373.5 Å³ per formula unit, relative energy 15.8 kJ/mol; a = 10.281 Å, b = 6.512 Å, c = 11.160 Å
   Ca: 10 Mg at 3.23–3.25 Å, 2 Ti at 3.26 Å
   Mg: 8 to 12 Mg at 3.12–3.36 Å, 0 to 2 Ti at 3.11–3.35 Å, 0 to 2 Ca at 3.23–3.25 Å
   Ti: 10 Mg at 3.11–3.35 Å, 2 Ca at 3.26 Å

2) P-6m2, 372.5 Å³ per formula unit, relative energy 0.0 kJ/mol; a = 6.480 Å, c = 10.245 Å
   Ca: 12 Mg at 3.24–3.27 Å
   Mg: 10 to 12 Mg at 3.08–3.33 Å, 0 to 2 Ca at 3.24–3.27 Å, 0 to 2 Ti at 3.06–3.24 Å
   Ti: 12 Mg at 3.06–3.24 Å

* * *

CaMg14W polymorphs (±2 kcal/mol)

1) P-6m2, 360.9 Å³ per formula unit, energy above the lowest 0.0 kcal/mol; a = 6.393 Å, c = 10.196 Å
   Ca: 12 Mg at 3.20–3.29 Å
   Mg: 10 to 12 Mg at 3.01–3.31 Å, 0 to 2 Ca at 3.20–3.29 Å, 0 to 2 W at 2.95–3.20 Å
   W: 12 Mg at 2.95–3.20 Å

2) Amm2, 361.6 Å³ per formula unit, energy above the lowest 2.1 kcal/mol; a = 10.214 Å, b = 6.431 Å, c = 11.008 Å
   Ca: 10 Mg at 3.16–3.24 Å, 2 W at 3.22 Å
   Mg: 8 to 12 Mg at 3.05–3.38 Å, 0 to 2 W at 2.99–3.34 Å, 0 to 2 Ca at 3.16–3.24 Å
   W: 10 Mg at 2.99–3.34 Å, 2 Ca at 3.22 Å

* * *

CaMg14Y polymorphs (±7 meV/atom)

1) P4/mmm, 386.3 Å³ per formula unit, relative energy 0 meV/atom; a = 6.908 Å, c = 8.097 Å
   Ca (0.000, 0.000, 0.500): 12 Mg at 3.28–3.45 Å
   Y (0.500, 0.500, 0.500): 14 Mg at 3.23–4.05 Å
   Mg (0.000, 0.000, 0.000): 12 Mg at 3.12–3.45 Å
   Mg (0.500, 0.500, 0.000): 12 Mg at 3.06–3.45 Å, 2 Y at 4.05 Å
   Mg (0.500, 0.000, 0.500): 8 Mg at 3.25 Å, 2 Y at 3.45 Å, 2 Ca at 3.45 Å
   Mg (0.500, 0.000, 0.000): 12 Mg at 3.09–3.45 Å
   Mg (0.254, 0.746, 0.766): 10 Mg at 3.06–3.51 Å, 1 Y at 3.23 Å, 1 Ca at 3.28 Å

2) P-6m2, 392.5 Å³ per formula unit, relative energy 20 meV/atom; a = 6.612 Å, c = 10.364 Å
   Ca (0.667, 0.333, 0.000): 12 Mg at 3.27–3.31 Å
   Y (0.667, 0.333, 0.500): 12 Mg at 3.21–3.31 Å
   Mg (0.673, 0.837, 0.000): 10 Mg at 3.23–3.37 Å, 2 Ca at 3.31 Å
   Mg (0.674, 0.837, 0.500): 10 Mg at 3.17–3.38 Å, 2 Y at 3.31 Å
   Mg (0.837, 0.163, 0.253): 10 Mg at 3.17–3.37 Å, 1 Y at 3.21 Å, 1 Ca at 3.27 Å
   Mg (0.333, 0.667, 0.252): 12 Mg at 3.23–3.31 Å

* * *

CaMg2 polymorphs (±1.9 kJ/mol)

a) P6_3/mmc, 89.2 Å³ per formula unit, energy above the lowest 61.9 kJ/mol
   Ca: 6 Mg at 3.48 Å, 6 Ca at 3.58 Å
   Mg: 3 Mg at 3.21 Å, 3 Ca at 3.48 Å

b) P6_3/mmc, 84.5 Å³ per formula unit, energy above the lowest 0.0 kJ/mol
   Ca: 12 Mg at 3.62–3.65 Å, 4 Ca at 3.79–3.81 Å
   Mg: 6 Mg at 3.07–3.15 Å, 6 Ca at 3.62–3.64 Å
   Mg: 6 Mg at 3.11 Å, 6 Ca at 3.65 Å

c) P-6m2, 89.1 Å³ per formula unit, energy above the lowest 61.2 kJ/mol
   Ca: 6 Mg at 3.47–3.50 Å, 6 Ca at 3.57 Å
   Mg: 6 Mg at 3.19 Å
   Mg: 3 Mg at 3.19 Å, 3 Ca at 3.47 Å
   Mg: 6 Ca at 3.50 Å

* * *

CaMg2C3O9 polymorphs (±2 kcal/mol)

A) Cc, 151.3 Å³ per formula unit, relative energy 6.9 kcal/mol; a = 8.177 Å, b = 14.173 Å, c = 5.893 Å, β = 117.6 °
   Ca: 7 O at 2.27–3.08 Å
   Mg: 6 O at 2.06–2.25 Å
   C: 3 O at 1.27–1.29 Å
   O: 1 C at 1.27–1.29 Å, 0 to 2 Mg at 2.06–2.25 Å, 0 to 2 Ca at 2.27–3.08 Å
B) P-3, 151.1 Å³ per formula unit, relative energy 0.0 kcal/mol; a = 4.729 Å, c = 15.599 Å
   Ca: 6 O at 2.35 Å
   Mg: 6 O at 2.06–2.12 Å
   C: 3 O at 1.28 Å
   O: 1 C at 1.28 Å, 1 to 2 Mg at 2.06–2.12 Å, 0 to 1 Ca at 2.35 Å
C) C2/c, 151.9 Å³ per formula unit, relative energy 7.8 kcal/mol; a = 8.160 Å, b = 14.290 Å, c = 5.885 Å, β = 117.7 °
   Ca: 6 O at 2.26–2.34 Å
   Mg: 6 O at 2.06–2.20 Å
   C: 3 O at 1.27–1.29 Å
   O: 1 C at 1.27–1.29 Å, 0 to 2 Mg at 2.06–2.20 Å, 0 to 2 Ca at 2.26–2.34 Å
D) C2/c, 150.9 Å³ per formula unit, relative energy 3.8 kcal/mol; a = 10.772 Å, b = 4.721 Å, c = 12.078 Å, β = 100.8 °
   Ca: 6 O at 2.30–2.34 Å
   Mg: 6 O at 2.05–2.15 Å
   C: 3 O at 1.28–1.30 Å
   O: 1 C at 1.28–1.30 Å, 1 to 2 Mg at 2.05–2.15 Å, 0 to 1 Ca at 2.30–2.34 Å

* * *

CaMg2H24Cl6O12 polymorphs (±7 meV/atom)

a) P1, 670.0 Å³ per formula unit, relative energy 950 meV/atom
   Ca: 4 O at 2.25–2.74 Å, 4 Cl at 2.75–3.44 Å
   Mg: 1 O at 1.99–2.02 Å, 3 to 4 Cl at 2.31–2.76 Å
   H: 0 to 1 H at 0.74 Å, 0 to 1 O at 0.97–1.06 Å
   Cl: 0 to 1 O at 1.67 Å, 0 to 2 Mg at 2.31–2.76 Å, 0 to 1 Ca at 2.75–3.44 Å
   O: 0 to 1 H at 0.97–1.06 Å, 0 to 2 O at 1.25–1.45 Å, 0 to 1 Mg at 1.99–2.02 Å, 0 to 1 Cl at 1.67 Å, 0 to 1 Ca at 2.25–2.74 Å
b) P1, 512.0 Å³ per formula unit, relative energy 0 meV/atom
   Ca: 6 Cl at 2.70–2.80 Å
   Mg: 6 O at 2.03–2.09 Å
   H: 1 O at 0.96 Å
   Cl: 1 Ca at 2.70–2.80 Å
   O: 2 H at 0.96 Å, 1 Mg at 2.03–2.09 Å